Crystal structures of Mg14ZrCd (calculated, from a machine-learned potential, ±10 kJ/mol)

A) Amm2, 356.2 Å³ per formula unit, relative energy 0.0 kJ/mol; a = 10.125 Å, b = 6.344 Å, c = 11.090 Å
   Mg: 8 to 12 Mg at 3.09–3.25 Å, 0 to 2 Cd at 3.07–3.28 Å, 0 to 2 Zr at 3.09–3.21 Å
   Zr: 10 Mg at 3.09–3.21 Å, 2 Cd at 3.17 Å
   Cd: 10 Mg at 3.07–3.28 Å, 2 Zr at 3.17 Å

B) P-6m2, 356.1 Å³ per formula unit, relative energy 3.5 kJ/mol; a = 6.374 Å, c = 10.121 Å
   Mg: 10 to 12 Mg at 3.10–3.26 Å, 0 to 2 Zr at 3.10–3.19 Å, 0 to 2 Cd at 3.10–3.19 Å
   Zr: 12 Mg at 3.10–3.19 Å
   Cd: 12 Mg at 3.10–3.19 Å